Polymorphs of K3AlH6 (computed, ±6 kJ/mol)

A) I4/mmm, 150.5 Å³ per formula unit, relative energy 57.2 kJ/mol; a = 5.762 Å, c = 9.066 Å
   K: 8 to 10 H at 2.55–3.11 Å
   Al: 6 H at 1.71–1.92 Å
   H: 1 Al at 1.71–1.92 Å, 4 to 5 K at 2.55–3.11 Å

B) P2, 182.6 Å³ per formula unit, relative energy 74.7 kJ/mol; a = 12.256 Å, b = 3.913 Å, c = 15.230 Å, β = 90.2 °
   K: 7 to 8 H at 2.59–3.33 Å
   Al: 4 H at 1.62–1.64 Å
   H: 0 to 1 Al at 1.62–1.64 Å, 3 to 5 K at 2.59–3.33 Å

C) P2_1/c, 147.8 Å³ per formula unit, relative energy 0.0 kJ/mol; a = 5.963 Å, b = 5.901 Å, c = 10.258 Å, β = 125.0 °
   K: 6 to 12 H at 2.49–3.44 Å
   Al: 6 H at 1.76 Å
   H: 1 Al at 1.76 Å, 5 K at 2.49–3.44 Å

Polymorphs of KMg6Al (±7 meV/atom)

A) Amm2, 201.9 Å³ per formula unit, relative energy 14 meV/atom
   K: 10 Mg at 3.31–3.42 Å, 2 Al at 3.33 Å
   Mg: 1 Al at 3.04 Å, 7 Mg at 3.10–3.37 Å, 2 K at 3.33 Å
   Mg: 10 Mg at 3.23–3.37 Å
   Mg: 2 Al at 3.13 Å, 8 Mg at 3.17–3.52 Å, 2 K at 3.31–3.42 Å
   Mg: 10 Mg at 3.18–3.42 Å, 2 K at 3.37 Å
   Al: 6 Mg at 3.04–3.13 Å, 2 K at 3.33 Å
B) Amm2, 200.9 Å³ per formula unit, relative energy 0 meV/atom
   K: 12 Mg at 3.23–3.67 Å, 2 Al at 3.83 Å, 2 K at 4.99 Å
   Mg: 7 Mg at 3.02–3.38 Å, 1 Al at 3.10 Å, 2 K at 3.23–3.35 Å
   Mg: 2 Al at 3.04 Å, 7 Mg at 3.04–3.39 Å, 2 K at 3.36 Å
   Mg: 2 Al at 3.17 Å, 8 Mg at 3.18–3.39 Å, 2 K at 3.67 Å
   Mg: 8 Mg at 3.02–3.38 Å, 2 K at 3.46 Å
   Al: 8 Mg at 3.04–3.17 Å, 2 K at 3.83 Å

Polymorphs of KAlN4 (±4 kJ/mol)

A) Amm2, 72.5 Å³ per formula unit, relative energy 185.7 kJ/mol; a = 5.138 Å, b = 4.789 Å, c = 5.894 Å
   K: 12 N at 2.47–3.07 Å
   Al: 6 N at 1.93–2.04 Å
   N: 1 N at 1.18–1.42 Å, 1 to 2 Al at 1.93–2.04 Å, 2 to 4 K at 2.47–3.07 Å

B) P2_1, 107.9 Å³ per formula unit, relative energy 0.0 kJ/mol; a = 7.825 Å, b = 6.135 Å, c = 8.992 Å, β = 90.2 °
   K: 9 N at 2.74–3.46 Å
   Al: 3 N at 1.73–1.96 Å
   N: 0 to 2 N at 1.16–1.20 Å, 1 to 3 K at 2.74–3.46 Å, 0 to 2 Al at 1.73–1.96 Å

Crystal structures (±1.2 kcal/mol per atom)

KAlN4
Space group Amm2 (No. 38), 12 atoms in the conventional cell
Cell: a = 5.138 Å, b = 4.789 Å, c = 5.894 Å
K ×2 at 0.5000 0.5000 0.5326; neighbours 12 N at 2.47–3.07 Å
Al ×2 at 0.0000 0.5000 0.0114; neighbours 6 N at 1.93–2.04 Å
N ×4 at 0.3850 0.5000 0.0220; neighbours 1 N at 1.18 Å, 1 Al at 1.98 Å, 4 K at 2.47–3.07 Å
N ×4 at 0.0000 0.6480 0.7059; neighbours 1 N at 1.42 Å, 2 Al at 1.93–2.04 Å, 2 K at 2.85 Å
Volume 72.5 Å³ per formula unit, formation energy 32 kcal/mol

Al2O3
Space group P1 (No. 1), 5 atoms in the conventional cell
Cell: a = 2.749 Å, b = 2.922 Å, c = 7.057 Å, α = 101.17 °, β = 90.26 °, γ = 118.01 °
Al ×1 at 0.9196 0.8424 0.7974; neighbours 5 O at 1.77–2.04 Å
Al ×1 at 0.0463 0.0882 0.2022; neighbours 5 O at 1.77–2.03 Å
O ×1 at 0.5700 0.1460 0.7029; neighbours 3 Al at 1.77 Å
O ×1 at 0.3743 0.7500 0.0001; neighbours 4 Al at 2.03 Å
O ×1 at 0.7564 0.5068 0.2974; neighbours 3 Al at 1.77 Å
Volume 48.8 Å³ per formula unit, formation energy −373 kcal/mol

Na2ZnCl4
Space group Pnma (No. 62), 28 atoms in the conventional cell
Cell: a = 13.567 Å, b = 7.951 Å, c = 6.360 Å
Na ×4 at 0.5000 0.0000 0.0000; neighbours 6 Cl at 2.75–2.80 Å
Na ×4 at 0.2296 0.7500 0.9919; neighbours 6 Cl at 2.73–2.85 Å
Zn ×4 at 0.5922 0.2500 0.5863; neighbours 4 Cl at 2.24–2.30 Å
Cl ×4 at 0.4081 0.7500 0.7660; neighbours 1 Zn at 2.24 Å, 3 Na at 2.78–2.82 Å
Cl ×4 at 0.4373 0.2500 0.7320; neighbours 1 Zn at 2.30 Å, 3 Na at 2.73–2.75 Å
Cl ×8 at 0.3338 0.9763 0.2588; neighbours 1 Zn at 2.28 Å, 3 Na at 2.77–2.85 Å
Volume 171.5 Å³ per formula unit, formation energy −300 kcal/mol

Nb9AsO25
Space group P4/n (No. 85), 70 atoms in the conventional cell, origin choice 2
Cell: a = 15.626 Å, c = 3.829 Å
Nb ×8 at 0.5317 0.8586 0.7549; neighbours 6 O at 1.83–2.24 Å
Nb ×8 at 0.0791 0.8656 0.7378; neighbours 6 O at 1.77–2.28 Å
Nb ×2 at 0.2500 0.2500 0.2988; neighbours 6 O at 1.77–2.06 Å
As ×2 at 0.7500 0.2500 0.0000; neighbours 4 O at 1.68 Å
O ×8 at 0.0330 0.7622 0.7461; neighbours 2 Nb at 1.77–2.14 Å
O ×8 at 0.3259 0.7984 0.2378; neighbours 1 As at 1.68 Å, 1 Nb at 2.02 Å
O ×8 at 0.6328 0.8001 0.7504; neighbours 2 Nb at 1.83–2.00 Å
O ×8 at 0.4986 0.8614 0.2529; neighbours 3 Nb at 1.98–2.28 Å
O ×8 at 0.0933 0.8969 0.2493; neighbours 3 Nb at 1.95–2.24 Å
O ×8 at 0.9686 0.9264 0.7563; neighbours 2 Nb at 1.84–1.97 Å
O ×2 at 0.2500 0.2500 0.7609; neighbours 2 Nb at 1.77–2.06 Å
Volume 467.5 Å³ per formula unit, formation energy −2183 kcal/mol
Same arrangement of atoms: Nb9PO25

FeP4O12
Space group P2_1/c (No. 14), 68 atoms in the conventional cell
Cell: a = 7.986 Å, b = 9.011 Å, c = 15.231 Å, β = 121.09 °
Fe ×4 at 0.8532 0.2450 0.0044; neighbours 6 O at 1.91–2.04 Å
P ×4 at 0.8233 0.0010 0.1495; neighbours 4 O at 1.45–1.63 Å
P ×4 at 0.4668 0.5190 0.1518; neighbours 4 O at 1.48–1.56 Å
P ×4 at 0.0981 0.5183 0.1463; neighbours 4 O at 1.48–1.62 Å
P ×4 at 0.1864 0.0107 0.1450; neighbours 4 O at 1.49–1.61 Å
O ×4 at 0.7570 0.1207 0.0700; neighbours 1 P at 1.50 Å, 1 Fe at 1.91 Å
O ×4 at 0.3881 0.6229 0.0642; neighbours 1 P at 1.48 Å, 1 Fe at 2.04 Å
O ×4 at 0.0391 0.6341 0.0664; neighbours 1 P at 1.48 Å, 1 Fe at 2.01 Å
O ×4 at 0.1012 0.1306 0.0669; neighbours 1 P at 1.49 Å, 1 Fe at 1.99 Å
O ×4 at 0.7104 0.8680 0.1355; neighbours 1 P at 1.45 Å
O ×4 at 0.5398 0.3857 0.1156; neighbours 1 P at 1.56 Å
O ×4 at 0.9737 0.3841 0.1211; neighbours 1 P at 1.48 Å, 1 Fe at 1.97 Å
O ×4 at 0.2710 0.8792 0.1227; neighbours 1 P at 1.49 Å, 1 Fe at 2.00 Å
O ×4 at 0.0449 0.9582 0.1808; neighbours 2 P at 1.56–1.62 Å
O ×4 at 0.3165 0.4628 0.1798; neighbours 2 P at 1.55–1.62 Å
O ×4 at 0.8701 0.0905 0.2527; neighbours 2 P at 1.56–1.63 Å
O ×4 at 0.6375 0.5854 0.2525; neighbours 2 P at 1.55–1.61 Å
Volume 234.7 Å³ per formula unit, formation energy −827 kcal/mol

FeIr2Ga
Space group Fm-3m (No. 225), 16 atoms in the conventional cell
Cell: a = 6.011 Å
Ga ×4 at 0.5000 0.0000 0.0000; neighbours 8 Ir at 2.60 Å, 6 Fe at 3.01 Å
Fe ×4 at 0.0000 0.0000 0.0000; neighbours 8 Ir at 2.60 Å, 6 Ga at 3.01 Å
Ir ×8 at 0.2500 0.2500 0.7500; neighbours 4 Fe at 2.60 Å, 4 Ga at 2.60 Å, 6 Ir at 3.01 Å
Volume 54.3 Å³ per formula unit, formation energy −26 kcal/mol
Same arrangement of atoms: ZrPd2In, Rh2CuIn, NbMo2Re, ZrRh2In